## Crystal structures (calculated, machine-learned potential, ±1.2 kcal/mol per atom)

### K2MgMn2H2P6O20
Space group P1 (No. 1), 33 atoms in the conventional cell
Cell: a = 7.155 Å, b = 7.300 Å, c = 9.241 Å, α = 76.58 °, β = 75.17 °, γ = 75.60 °
K ×1 at 0.4612 0.5727 0.7116; neighbours 7 O at 2.80–3.11 Å
K ×1 at 0.5503 0.4938 0.1902; neighbours 7 O at 2.77–3.26 Å
Mg ×1 at 0.8923 0.1092 0.4721; neighbours 5 O at 1.95–2.43 Å
Mn ×1 at 0.4901 0.0212 0.0152; neighbours 6 O at 2.11–2.22 Å
Mn ×1 at 0.9911 0.5160 0.5012; neighbours 6 O at 2.10–2.30 Å
P ×1 at 0.8594 0.7236 0.8174; neighbours 4 O at 1.49–1.64 Å
P ×1 at 0.7053 0.8537 0.3201; neighbours 4 O at 1.49–1.63 Å
P ×1 at 0.1199 0.8450 0.2085; neighbours 4 O at 1.48–1.60 Å
P ×1 at 0.8816 0.1330 0.7816; neighbours 4 O at 1.47–1.62 Å
P ×1 at 0.2904 0.1804 0.6940; neighbours 4 O at 1.48–1.60 Å
P ×1 at 0.1046 0.2676 0.1950; neighbours 4 O at 1.49–1.68 Å
H ×1 at 0.4697 0.0149 0.5265; neighbours 1 O at 0.99 Å
H ×1 at 0.0227 0.5093 0.9648; neighbours 1 O at 1.02 Å
O ×1 at 0.9153 0.9306 0.7264; neighbours 2 P at 1.62–1.64 Å, 1 Mg at 2.43 Å
O ×1 at 0.7004 0.0089 0.4118; neighbours 1 P at 1.55 Å, 1 Mg at 1.95 Å
O ×1 at 0.6809 0.7583 0.9400; neighbours 1 P at 1.49 Å, 1 Mn at 2.20 Å, 1 K at 2.77 Å
O ×1 at 0.9059 0.8534 0.1872; neighbours 2 P at 1.58–1.63 Å
O ×1 at 0.8369 0.6361 0.6941; neighbours 1 P at 1.49 Å, 1 Mn at 2.10 Å, 1 K at 2.80 Å
O ×1 at 0.5422 0.9034 0.2365; neighbours 1 P at 1.49 Å, 1 Mn at 2.11 Å, 1 K at 3.10 Å
O ×1 at 0.7231 0.6573 0.4188; neighbours 1 P at 1.51 Å, 1 Mn at 2.17 Å, 2 K at 2.90–3.26 Å
O ×1 at 0.2620 0.8547 0.0605; neighbours 1 P at 1.48 Å, 1 Mn at 2.17 Å, 1 K at 3.12 Å
O ×1 at 0.0498 0.6215 0.8784; neighbours 1 H at 1.02 Å, 1 P at 1.56 Å, 1 K at 2.93 Å
O ×1 at 0.8420 0.2650 0.6354; neighbours 1 P at 1.51 Å, 1 Mg at 2.00 Å, 1 Mn at 2.30 Å, 1 K at 3.11 Å
O ×1 at 0.1687 0.6862 0.3360; neighbours 1 P at 1.49 Å, 1 Mn at 2.10 Å, 1 K at 2.89 Å
O ×1 at 0.9601 0.3475 0.0935; neighbours 1 P at 1.49 Å, 1 K at 2.84 Å
O ×1 at 0.7386 0.1531 0.9250; neighbours 1 P at 1.47 Å, 1 Mn at 2.12 Å
O ×1 at 0.2511 0.3705 0.5914; neighbours 1 P at 1.49 Å, 1 Mn at 2.16 Å, 1 K at 2.90 Å
O ×1 at 0.4325 0.1626 0.7911; neighbours 1 P at 1.48 Å, 1 Mn at 2.18 Å, 1 K at 2.96 Å
O ×1 at 0.0273 0.3269 0.3509; neighbours 1 P at 1.53 Å, 1 Mg at 2.02 Å, 1 Mn at 2.11 Å
O ×1 at 0.0889 0.1372 0.8060; neighbours 2 P at 1.56–1.60 Å
O ×1 at 0.3161 0.2706 0.1217; neighbours 1 P at 1.49 Å, 1 Mn at 2.22 Å, 1 K at 2.87 Å
O ×1 at 0.3449 0.0091 0.6031; neighbours 1 H at 0.99 Å, 1 P at 1.58 Å, 1 K at 3.08 Å
O ×1 at 0.0892 0.0383 0.2728; neighbours 2 P at 1.60–1.68 Å, 1 Mg at 2.10 Å
Volume 444.5 Å³ per formula unit, formation energy -1834 kcal/mol

---

### In2Rh3S2
Space group R-3m (No. 166), 21 atoms in the conventional cell
Cell: a = 5.568 Å, c = 13.487 Å
In ×3 at 0.6667 0.3333 0.3333; neighbours 6 S at 3.27 Å
In ×3 at 0.0000 0.0000 0.5000; neighbours 2 S at 2.87 Å
Rh ×9 at 0.5000 0.0000 0.5000; neighbours 2 S at 2.28 Å
S ×6 at 0.0000 0.0000 0.2870; neighbours 3 Rh at 2.28 Å, 4 In at 2.87–3.27 Å
Volume 120.7 Å³ per formula unit, formation energy -97 kcal/mol

---

### GdH3
Space group P-3c1 (No. 165), 24 atoms in the conventional cell
Cell: a = 6.397 Å, c = 6.619 Å
Gd ×6 at 0.3365 0.0000 0.2500; neighbours 11 H at 2.15–2.51 Å
H ×2 at 0.0000 0.0000 0.2500; neighbours 3 Gd at 2.15 Å
H ×4 at 0.3333 0.6667 0.1851; neighbours 3 Gd at 2.17 Å
H ×12 at 0.3497 0.3225 0.0922; neighbours 4 Gd at 2.27–2.51 Å
Volume 39.1 Å³ per formula unit, formation energy -59 kcal/mol

---

### Na2Cu2ZrS4
Space group C2/m (No. 12), 18 atoms in the conventional cell
Cell: a = 13.617 Å, b = 3.711 Å, c = 7.018 Å, β = 112.36 °
Na ×4 at 0.6389 0.5000 0.0598; neighbours 7 S at 2.84–3.19 Å
Zr ×2 at 0.0000 0.0000 0.5000; neighbours 6 S at 2.58 Å
Cu ×4 at 0.6792 0.0000 0.4867; neighbours 4 S at 2.28–2.44 Å
S ×4 at 0.7037 0.5000 0.7035; neighbours 3 Cu at 2.34–2.44 Å, 1 Zr at 2.59 Å, 3 Na at 2.84–2.95 Å
S ×4 at 0.5088 0.0000 0.2507; neighbours 1 Cu at 2.28 Å, 2 Zr at 2.58 Å, 4 Na at 2.98–3.19 Å
Volume 164.0 Å³ per formula unit, formation energy -257 kcal/mol

---

### Cu4SO12
Space group P1 (No. 1), 34 atoms in the conventional cell
Cell: a = 5.252 Å, b = 6.214 Å, c = 13.831 Å, α = 83.66 °, β = 80.83 °, γ = 88.61 °
Cu ×1 at 0.3235 0.0729 0.7803; neighbours 4 O at 1.78–1.84 Å
Cu ×1 at 0.6318 0.7753 0.2361; neighbours 4 O at 1.82–1.88 Å
Cu ×1 at 0.2973 0.5903 0.7686; neighbours 4 O at 1.79–1.88 Å
Cu ×1 at 0.6307 0.2787 0.2529; neighbours 4 O at 1.76–1.91 Å
Cu ×1 at 0.7996 0.8774 0.7571; neighbours 4 O at 1.77–1.92 Å
Cu ×1 at 0.1246 0.5628 0.2647; neighbours 5 O at 1.80–2.42 Å
Cu ×1 at 0.0790 0.0724 0.2841; neighbours 4 O at 1.77–1.84 Å
Cu ×1 at 0.8158 0.3889 0.7420; neighbours 5 O at 1.80–2.44 Å
S ×1 at 0.9554 0.3233 0.5457; neighbours 4 O at 1.43–1.54 Å
S ×1 at 0.3273 0.9198 0.0661; neighbours 4 O at 1.44–1.50 Å
O ×1 at 0.0476 0.2621 0.6458; neighbours 1 S at 1.54 Å, 1 Cu at 1.88 Å
O ×1 at 0.0993 0.8108 0.1190; neighbours 1 S at 1.44 Å, 1 Cu at 2.42 Å
O ×1 at 0.7291 0.4567 0.5656; neighbours 1 S at 1.44 Å
O ×1 at 0.2733 0.1322 0.0138; neighbours 1 S at 1.48 Å
O ×1 at 0.1786 0.4488 0.4803; neighbours 1 S at 1.53 Å
O ×1 at 0.7693 0.3624 0.0164; neighbours 1 O at 1.21 Å
O ×1 at 0.9333 0.1320 0.4986; neighbours 1 S at 1.43 Å
O ×1 at 0.4591 0.8151 0.9817; neighbours 1 S at 1.47 Å
O ×1 at 0.4296 0.7984 0.4873; neighbours 1 O at 1.18 Å
O ×1 at 0.5065 0.9608 0.1367; neighbours 1 S at 1.50 Å, 1 Cu at 1.88 Å
O ×1 at 0.1888 0.3244 0.8270; neighbours 3 Cu at 1.82–2.44 Å
O ×1 at 0.7466 0.0065 0.2858; neighbours 3 Cu at 1.80–1.82 Å
O ×1 at 0.6530 0.1361 0.7843; neighbours 3 Cu at 1.79–1.82 Å
O ×1 at 0.1810 0.7986 0.3275; neighbours 2 Cu at 1.84 Å
O ×1 at 0.4706 0.8430 0.7175; neighbours 3 Cu at 1.84–1.92 Å
O ×1 at 0.4792 0.5338 0.2094; neighbours 3 Cu at 1.82–1.91 Å
O ×1 at 0.0377 0.9251 0.8290; neighbours 2 Cu at 1.77 Å
O ×1 at 0.8003 0.6136 0.3238; neighbours 2 Cu at 1.80 Å
O ×1 at 0.9909 0.6446 0.7160; neighbours 3 Cu at 1.83–1.88 Å
O ×1 at 0.9915 0.3295 0.2167; neighbours 3 Cu at 1.84–1.91 Å
O ×1 at 0.5702 0.5092 0.8275; neighbours 2 Cu at 1.79–1.81 Å
O ×1 at 0.3327 0.2019 0.3253; neighbours 2 Cu at 1.76 Å
O ×1 at 0.9089 0.5175 0.9956; neighbours 1 O at 1.21 Å
O ×1 at 0.2379 0.7192 0.5305; neighbours 1 O at 1.18 Å
Volume 221.5 Å³ per formula unit, formation energy -167 kcal/mol

---

### MnB
Space group P4_2/ncm (No. 138), 16 atoms in the conventional cell, origin choice 2
Cell: a = 6.841 Å, c = 3.986 Å
Mn ×8 at 0.8772 0.6228 0.8738; neighbours 5 B at 2.05–2.15 Å, 6 Mn at 2.46–2.65 Å
B ×8 at 0.0684 0.0684 0.1302; neighbours 1 B at 1.68 Å, 5 Mn at 2.05–2.15 Å
Volume 23.3 Å³ per formula unit, formation energy 6 kcal/mol

---

## Polymorphs of KLi2H3O3 (±1.4 kcal/mol)

1) P2_1/m, 83.8 Å³ per formula unit, energy above the lowest 0.0 kcal/mol; a = 5.694 Å, b = 5.040 Å, c = 5.993 Å, β = 102.8 °
   K: 11 O at 2.77–3.32 Å
   Li: 4 O at 1.88–2.00 Å
   H: 1 O at 0.96 Å
   O: 1 H at 0.96 Å, 2 to 4 Li at 1.88–2.00 Å, 3 to 4 K at 2.77–3.32 Å

2) P2_1, 97.4 Å³ per formula unit, energy above the lowest 106.0 kcal/mol; a = 5.016 Å, b = 5.535 Å, c = 7.017 Å, β = 91.0 °
   K: 7 O at 2.56–3.45 Å, 3 H at 2.66–2.87 Å
   Li: 4 O at 1.83–2.04 Å
   H: 0 to 2 K at 2.66–2.87 Å, 0 to 1 O at 0.97 Å
   O: 0 to 1 O at 1.53 Å, 2 to 4 Li at 1.83–2.04 Å, 1 to 4 K at 2.56–3.45 Å, 0 to 1 H at 0.97 Å

3) P2_1/m, 98.2 Å³ per formula unit, energy above the lowest 106.2 kcal/mol; a = 5.033 Å, b = 5.526 Å, c = 7.069 Å, β = 91.9 °
   K: 8 O at 2.54–3.46 Å, 2 H at 2.68–2.92 Å
   Li: 4 O at 1.84–1.98 Å
   H: 0 to 1 K at 2.68–2.92 Å, 0 to 1 O at 0.97 Å
   O: 0 to 1 O at 1.53 Å, 2 to 4 Li at 1.84–1.98 Å, 1 to 4 K at 2.54–3.46 Å, 0 to 1 H at 0.97 Å

---

## Polymorphs of KMn2HP2O9 (±2 kcal/mol)

A) P2_1/m, 175.8 Å³ per formula unit, relative energy 7.6 kcal/mol; a = 6.366 Å, b = 6.713 Å, c = 8.705 Å, β = 109.1 °
   K: 11 O at 2.66–3.40 Å
   Mn: 6 O at 1.85–2.20 Å
   P: 4 O at 1.49–1.59 Å
   H: 1 O at 1.05 Å
   O: 0 to 1 P at 1.49–1.59 Å, 0 to 3 Mn at 1.85–2.20 Å, 0 to 2 K at 2.66–3.40 Å, 0 to 1 H at 1.05 Å
B) P2_1/m, 178.6 Å³ per formula unit, relative energy 0.0 kcal/mol; a = 6.207 Å, b = 6.861 Å, c = 8.793 Å, β = 107.5 °
   K: 11 O at 2.61–3.53 Å
   Mn: 6 O at 1.90–2.24 Å
   P: 4 O at 1.51–1.58 Å
   H: 1 O at 0.97 Å
   O: 0 to 1 P at 1.51–1.58 Å, 0 to 3 Mn at 1.90–2.24 Å, 0 to 2 K at 2.61–3.53 Å, 0 to 1 H at 0.97 Å

---

## Crystal structure (±0.05 eV per atom)

### KMgH5S2O10
Space group P1 (No. 1), 19 atoms in the conventional cell
Cell: a = 5.324 Å, b = 6.992 Å, c = 7.580 Å, α = 63.29 °, β = 73.90 °, γ = 71.46 °
K ×1 at 0.9518 0.6432 0.7037; neighbours 9 O at 2.69–3.28 Å
Mg ×1 at 0.0102 0.9556 0.1449; neighbours 6 O at 1.98–2.20 Å
H ×1 at 0.4514 0.0437 0.3866; neighbours 1 O at 0.98 Å
H ×1 at 0.3399 0.2305 0.9623; neighbours 1 O at 0.97 Å
H ×1 at 0.1656 0.2768 0.1433; neighbours 1 O at 0.98 Å
H ×1 at 0.4931 0.8920 0.9368; neighbours 1 O at 0.99 Å
H ×1 at 0.4287 0.8327 0.6786; neighbours 1 O at 0.99 Å
S ×1 at 0.4138 0.4734 0.2724; neighbours 2 O at 1.50 Å, 1 S at 2.27 Å
S ×1 at 0.6285 0.3248 0.5402; neighbours 1 O at 1.50 Å, 1 S at 2.27 Å
O ×1 at 0.2281 0.6660 0.3161; neighbours 1 S at 1.51 Å, 1 Mg at 2.03 Å, 1 K at 2.86 Å
O ×1 at 0.3512 0.7639 0.8212; neighbours 1 H at 0.99 Å, 1 O at 1.45 Å, 2 K at 2.98–3.02 Å
O ×1 at 0.1588 0.2354 0.0370; neighbours 2 H at 0.97 Å, 1 Mg at 2.08 Å, 1 K at 2.97 Å
O ×1 at 0.3197 0.9343 0.8894; neighbours 1 H at 0.99 Å, 1 O at 1.45 Å, 1 Mg at 2.20 Å
O ×1 at 0.2542 0.3071 0.3256; neighbours 1 S at 1.50 Å
O ×1 at 0.7706 0.8630 0.0201; neighbours 1 O at 1.35 Å, 1 Mg at 2.16 Å, 1 K at 3.18 Å
O ×1 at 0.8176 0.0265 0.3800; neighbours 1 O at 1.49 Å, 1 Mg at 1.98 Å, 1 K at 2.75 Å
O ×1 at 0.7170 0.0806 0.9727; neighbours 1 O at 1.35 Å, 1 Mg at 2.04 Å
O ×1 at 0.5952 0.9139 0.4356; neighbours 1 H at 0.98 Å, 1 O at 1.49 Å, 1 K at 2.78 Å
O ×1 at 0.4826 0.4736 0.6484; neighbours 1 S at 1.50 Å, 2 K at 2.69–3.28 Å
Volume 236.0 Å³ per formula unit, formation energy -18.62 eV per formula unit

---

## Crystal structures (±5 kJ/mol per atom)

K3SnHF8
Space group C2/c (No. 15), 52 atoms in the conventional cell
Cell: a = 8.794 Å, b = 13.811 Å, c = 6.798 Å, β = 94.04 °
K ×4 at 0.0000 0.6563 0.7500; neighbours 10 F at 2.59–3.42 Å, 2 H at 2.75 Å
K ×8 at 0.7214 0.4009 0.7151; neighbours 8 F at 2.58–3.11 Å
Sn ×4 at 0.0000 0.8223 0.2500; neighbours 6 F at 1.95–1.97 Å
H ×4 at 0.0000 0.5000 0.5000; neighbours 2 K at 2.75 Å
F ×8 at 0.7184 0.3195 0.3271; neighbours 1 Sn at 1.96 Å, 3 K at 2.59–3.11 Å
F ×8 at 0.8772 0.4799 0.0161; neighbours 4 K at 2.58–3.26 Å
F ×4 at 0.0000 0.9635 0.2500; neighbours 1 Sn at 1.95 Å, 2 K at 2.72 Å
F ×4 at 0.0000 0.6806 0.2500; neighbours 1 Sn at 1.96 Å, 4 K at 2.69–3.42 Å
F ×8 at 0.0393 0.8202 0.9687; neighbours 1 Sn at 1.97 Å, 3 K at 2.68–2.77 Å
Volume 205.9 Å³ per formula unit, formation energy -3535 kJ/mol

KTi2H2F11
Space group P-1 (No. 2), 64 atoms in the conventional cell
Cell: a = 10.081 Å, b = 10.233 Å, c = 10.502 Å, α = 79.91 °, β = 64.98 °, γ = 61.01 °
K ×2 at 0.2604 0.1586 0.7962; neighbours 9 F at 2.62–2.98 Å
K ×2 at 0.8242 0.9109 0.5462; neighbours 9 F at 2.68–2.98 Å
Ti ×2 at 0.8025 0.1481 0.8777; neighbours 6 F at 1.77–2.02 Å
Ti ×2 at 0.6444 0.4950 0.6545; neighbours 6 F at 1.79–1.93 Å
Ti ×2 at 0.6527 0.7479 0.8835; neighbours 6 F at 1.76–2.00 Å
Ti ×2 at 0.8042 0.4073 0.1110; neighbours 6 F at 1.76–1.98 Å
H ×2 at 0.5559 0.2616 0.6180; neighbours 1 F at 0.94 Å
H ×2 at 0.8738 0.1814 0.3590; neighbours 1 F at 0.94 Å
H ×2 at 0.5690 0.1462 0.3986; neighbours 1 F at 0.94 Å
H ×2 at 0.8698 0.5987 0.4316; neighbours 1 F at 0.94 Å
F ×2 at 0.7384 0.3184 0.7499; neighbours 2 Ti at 1.92–2.02 Å
F ×2 at 0.7996 0.2951 0.9795; neighbours 2 Ti at 1.97 Å
F ×2 at 0.0110 0.1028 0.7667; neighbours 1 Ti at 1.78 Å, 2 K at 2.98 Å
F ×2 at 0.7788 0.0416 0.7806; neighbours 1 Ti at 1.77 Å, 1 K at 2.77 Å
F ×2 at 0.5624 0.2448 0.9911; neighbours 2 Ti at 1.98 Å
F ×2 at 0.8362 0.0179 0.0096; neighbours 1 Ti at 1.77 Å, 1 K at 2.67 Å
F ×2 at 0.6681 0.5941 0.7771; neighbours 2 Ti at 1.92–2.00 Å
F ×2 at 0.4359 0.5302 0.8075; neighbours 2 Ti at 1.93–1.98 Å
F ×2 at 0.5436 0.6755 0.5879; neighbours 1 Ti at 1.81 Å
F ×2 at 0.6047 0.3944 0.5630; neighbours 1 Ti at 1.79 Å
F ×2 at 0.8455 0.4603 0.5221; neighbours 1 Ti at 1.81 Å
F ×2 at 0.7440 0.5712 0.9871; neighbours 2 Ti at 1.95 Å
F ×2 at 0.8535 0.7131 0.7591; neighbours 1 Ti at 1.78 Å, 1 K at 2.75 Å
F ×2 at 0.5536 0.8886 0.7812; neighbours 1 Ti at 1.79 Å, 2 K at 2.87 Å
F ×2 at 0.6338 0.8614 0.0046; neighbours 1 Ti at 1.76 Å, 1 K at 2.66 Å
F ×2 at 0.7721 0.5345 0.2281; neighbours 1 Ti at 1.77 Å, 1 K at 2.97 Å
F ×2 at 0.8280 0.2531 0.2280; neighbours 1 Ti at 1.81 Å
F ×2 at 0.0162 0.3465 0.0085; neighbours 1 Ti at 1.76 Å, 1 K at 2.65 Å
F ×2 at 0.5390 0.1772 0.6513; neighbours 1 H at 0.94 Å, 2 K at 2.65–2.77 Å
F ×2 at 0.8979 0.1359 0.4379; neighbours 1 H at 0.94 Å, 2 K at 2.68 Å
F ×2 at 0.6367 0.0425 0.3933; neighbours 1 H at 0.94 Å, 2 K at 2.62–2.70 Å
F ×2 at 0.8654 0.6911 0.3962; neighbours 1 H at 0.94 Å, 2 K at 2.69–2.74 Å
Volume 214.5 Å³ per formula unit, formation energy -4695 kJ/mol

---

## Polymorphs of KMnHP3O10 (±2 kcal/mol)

a) P1, 203.7 Å³ per formula unit, relative energy 0.2 kcal/mol
   K: 9 to 10 O at 2.61–3.52 Å
   Mn: 6 O at 1.87–2.22 Å
   P: 4 O at 1.48–1.64 Å
   H: 1 O at 1.02–1.04 Å
   O: 1 to 2 P at 1.48–1.64 Å, 0 to 2 K at 2.61–3.52 Å, 0 to 1 H at 1.02–1.04 Å, 0 to 1 Mn at 1.87–2.22 Å

b) P1, 209.5 Å³ per formula unit, relative energy 0.8 kcal/mol
   K: 6 to 9 O at 2.67–3.46 Å
   Mn: 6 O at 1.86–2.17 Å
   P: 4 O at 1.48–1.62 Å
   H: 1 O at 1.02–1.04 Å
   O: 1 to 2 P at 1.48–1.62 Å, 0 to 1 Mn at 1.86–2.17 Å, 0 to 1 K at 2.67–3.46 Å, 0 to 1 H at 1.02–1.04 Å

c) P1, 204.5 Å³ per formula unit, relative energy 0.0 kcal/mol
   K: 7 to 10 O at 2.63–3.50 Å
   Mn: 6 O at 1.86–2.22 Å
   P: 4 O at 1.48–1.64 Å
   H: 1 O at 1.01–1.03 Å
   O: 1 to 2 P at 1.48–1.64 Å, 0 to 2 K at 2.63–3.50 Å, 0 to 1 H at 1.01–1.03 Å, 0 to 1 Mn at 1.86–2.22 Å